Relaxed crystal structures (calculated, from a machine-learned potential, ±0.05 eV/atom)

Li7Co3Mn2O12
Space group C2/m (No. 12), 48 atoms in the conventional cell
Cell: a = 28.633 Å, b = 2.839 Å, c = 5.053 Å, β = 99.62 °
Li ×4 at 0.0790 0.5000 0.2300; neighbours 6 O at 1.95–2.17 Å
Li ×4 at 0.2510 0.0000 0.2451; neighbours 6 O at 2.02–2.20 Å
Li ×4 at 0.0733 0.0000 0.7058; neighbours 5 O at 2.01–2.23 Å
Li ×2 at 0.5000 0.0000 0.5000; neighbours 6 O at 2.04 Å
Mn ×4 at 0.1658 0.0000 0.5017; neighbours 6 O at 1.87–1.93 Å
Co ×2 at 0.0000 0.0000 0.0000; neighbours 6 O at 1.81–1.93 Å
Co ×4 at 0.1654 0.5000 0.0002; neighbours 6 O at 1.99–2.12 Å
O ×4 at 0.1278 0.5000 0.6082; neighbours 2 Mn at 1.92 Å, 1 Co at 2.09 Å, 3 Li at 2.17–2.23 Å
O ×4 at 0.4627 0.0000 0.1169; neighbours 2 Co at 1.93 Å, 4 Li at 1.95–2.05 Å
O ×4 at 0.2958 0.0000 0.6031; neighbours 2 Mn at 1.92 Å, 3 Li at 2.04–2.18 Å, 1 Co at 2.12 Å
O ×4 at 0.1296 0.0000 0.1570; neighbours 1 Mn at 1.87 Å, 2 Co at 1.99 Å, 2 Li at 2.11 Å
O ×4 at 0.4631 0.5000 0.6709; neighbours 1 Co at 1.81 Å, 5 Li at 1.98–2.04 Å
O ×4 at 0.2953 0.5000 0.1478; neighbours 1 Mn at 1.93 Å, 3 Li at 2.02–2.20 Å, 2 Co at 2.03 Å
Volume 202.5 Å³ per formula unit, formation energy -1.834 eV/atom

PmCu2Si
Space group Fm-3m (No. 225), 16 atoms in the conventional cell
Cell: a = 6.398 Å
Pm ×4 at 0.0000 0.5000 0.5000; neighbours 8 Cu at 2.77 Å, 6 Si at 3.20 Å, 12 Pm at 4.52 Å
Cu ×8 at 0.7500 0.7500 0.2500; neighbours 4 Si at 2.77 Å, 4 Pm at 2.77 Å, 6 Cu at 3.20 Å
Si ×4 at 0.0000 0.0000 0.5000; neighbours 8 Cu at 2.77 Å, 6 Pm at 3.20 Å
Volume 65.5 Å³ per formula unit, formation energy -0.276 eV/atom
Same arrangement of atoms: DyLuRh2, CaTmRh2, TaVMn2

Sc2CoNi
Space group P4/mmm (No. 123), 4 atoms in the conventional cell
Cell: a = 4.456 Å, c = 3.138 Å
Sc ×2 at 0.0000 0.5000 0.0000; neighbours 4 Co at 2.72 Å, 4 Ni at 2.72 Å, 6 Sc at 3.14 Å
Co ×1 at 0.5000 0.5000 0.5000; neighbours 8 Sc at 2.72 Å, 2 Co at 3.14 Å, 4 Ni at 3.15 Å
Ni ×1 at 0.0000 0.0000 0.5000; neighbours 8 Sc at 2.72 Å, 4 Co at 3.15 Å
Volume 62.3 Å³ per formula unit, formation energy -0.439 eV/atom
Same arrangement of atoms: CrTc2Si, Y2IrCd, Rh2CdAl, Fe2AlGe

Ce3Ru4Sn13
Space group Pm-3n (No. 223), 40 atoms in the conventional cell
Cell: a = 9.668 Å
Ce ×6 at 0.0000 0.5000 0.2500; neighbours 12 Sn at 3.39–3.41 Å, 4 Ru at 3.42 Å, 2 Ce at 4.83 Å
Sn ×2 at 0.0000 0.0000 0.0000; neighbours 12 Sn at 3.29 Å
Sn ×24 at 0.1539 0.6963 0.0000; neighbours 2 Ru at 2.64 Å, 4 Sn at 2.98–3.29 Å, 3 Ce at 3.39–3.41 Å
Ru ×8 at 0.2500 0.7500 0.2500; neighbours 6 Sn at 2.64 Å, 3 Ce at 3.42 Å
Volume 451.8 Å³ per formula unit, formation energy -0.539 eV/atom
Same arrangement of atoms: Ce3Rh4Sn13, Sm3Ir4Sn13, Ce3Rh4Pb13, Pr3Ru4Sn13

K2GeSe4
Space group P2_1/c (No. 14), 28 atoms in the conventional cell
Cell: a = 11.828 Å, b = 8.269 Å, c = 8.809 Å, β = 106.78 °
K ×4 at 0.8446 0.9083 0.1923; neighbours 10 Se at 3.24–4.07 Å
K ×4 at 0.5465 0.9228 0.7306; neighbours 8 Se at 3.32–4.00 Å
Ge ×4 at 0.7613 0.3705 0.0522; neighbours 4 Se at 2.27–2.43 Å
Se ×4 at 0.8678 0.4491 0.3206; neighbours 1 Se at 2.34 Å, 1 Ge at 2.42 Å, 4 K at 3.45–3.95 Å
Se ×4 at 0.0727 0.7060 0.0430; neighbours 1 Se at 2.34 Å, 1 Ge at 2.43 Å, 4 K at 3.34–4.07 Å
Se ×4 at 0.6984 0.8741 0.4635; neighbours 1 Ge at 2.30 Å, 5 K at 3.24–3.37 Å
Se ×4 at 0.6286 0.1698 0.0402; neighbours 1 Ge at 2.27 Å, 5 K at 3.32–4.00 Å
Volume 206.2 Å³ per formula unit, formation energy -0.882 eV/atom

ScPt3B
Space group Pm-3m (No. 221), 5 atoms in the conventional cell
Cell: a = 4.201 Å
Sc ×1 at 0.5000 0.5000 0.5000; neighbours 12 Pt at 2.97 Å, 6 Sc at 4.20 Å
B ×1 at 0.0000 0.0000 0.0000; neighbours 6 Pt at 2.10 Å
Pt ×3 at 0.5000 0.0000 0.0000; neighbours 2 B at 2.10 Å, 4 Sc at 2.97 Å, 8 Pt at 2.97 Å
Volume 74.1 Å³ per formula unit, formation energy -0.580 eV/atom
Same arrangement of atoms: TmRu3C, YbRh3C

* * *

### Y2Th5O13
Space group R3m (No. 160), 60 atoms in the conventional cell
Cell: a = 3.888 Å, c = 67.326 Å
Y ×3; neighbours 5 O at 2.09–2.28 Å
Y ×3; neighbours 7 O at 2.24–2.56 Å
Th ×3; neighbours 8 O at 2.36–2.49 Å
Th ×3; neighbours 8 O at 2.37–2.49 Å
Th ×3; neighbours 8 O at 2.37–2.49 Å
Th ×3; neighbours 8 O at 2.37–2.69 Å
Th ×3; neighbours 8 O at 2.37–2.47 Å
O ×3; neighbours 3 Y at 2.33 Å, 1 Th at 2.36 Å
O ×3; neighbours 4 Y at 2.09–2.56 Å
O ×3; neighbours 4 Th at 2.39–2.41 Å
O ×3; neighbours 4 Th at 2.37–2.49 Å
O ×3; neighbours 1 Y at 2.24 Å, 3 Th at 2.37 Å
O ×3; neighbours 4 Th at 2.38–2.41 Å
O ×3; neighbours 4 Th at 2.37–2.49 Å
O ×3; neighbours 4 Th at 2.37–2.41 Å
O ×3; neighbours 4 Th at 2.38–2.41 Å
O ×3; neighbours 4 Th at 2.37–2.49 Å
O ×3; neighbours 4 Th at 2.37–2.47 Å
O ×3; neighbours 3 Y at 2.28 Å, 1 Th at 2.69 Å
O ×3; neighbours 1 Y at 2.28 Å, 3 Th at 2.39 Å
Volume 293.7 Å³ per formula unit, formation energy -4.128 eV/atom

---

### Rb3NdF6
Space group Fm-3m (No. 225), 40 atoms in the conventional cell
Cell: a = 9.696 Å
Rb ×8; neighbours 12 F at 3.43 Å
Rb ×4; neighbours 6 F at 2.61 Å
Nd ×4; neighbours 6 F at 2.24 Å
F ×24; neighbours 1 Nd at 2.24 Å, 5 Rb at 2.61–3.43 Å
Volume 227.9 Å³ per formula unit, formation energy -3.412 eV/atom

---

### MnHP2O7
Space group P2_1/c (No. 14), 44 atoms in the conventional cell
Cell: a = 4.892 Å, b = 12.625 Å, c = 8.495 Å, β = 113.72 °
Mn ×4; neighbours 6 O at 1.88–2.40 Å
P ×4; neighbours 4 O at 1.51–1.57 Å
P ×4; neighbours 4 O at 1.51–1.60 Å
H ×4; neighbours 1 O at 1.00 Å
O ×4; neighbours 2 P at 1.57–1.60 Å
O ×4; neighbours 1 P at 1.51 Å, 1 Mn at 1.90 Å
O ×4; neighbours 1 P at 1.51 Å, 1 Mn at 2.09 Å
O ×4; neighbours 1 P at 1.54 Å, 2 Mn at 1.97–2.40 Å
O ×4; neighbours 1 P at 1.51 Å, 1 Mn at 1.88 Å
O ×4; neighbours 1 P at 1.51 Å, 1 Mn at 1.88 Å
O ×4; neighbours 1 H at 1.00 Å, 1 P at 1.53 Å
Volume 120.1 Å³ per formula unit, formation energy -2.225 eV/atom

---

### Cu9Ho2Ti12O36
Space group P-3 (No. 147), 59 atoms in the conventional cell
Cell: a = 10.382 Å, c = 6.373 Å
Ho ×2; neighbours 12 O at 2.52–2.55 Å
Ti ×6; neighbours 6 O at 1.87–2.05 Å
Ti ×3; neighbours 6 O at 1.94 Å
Ti ×1; neighbours 6 O at 1.95 Å
Ti ×2; neighbours 6 O at 1.91–1.98 Å
Cu ×3; neighbours 4 O at 1.97 Å
Cu ×6; neighbours 4 O at 1.95 Å
O ×6; neighbours 2 Ti at 1.90 Å, 1 Cu at 1.95 Å
O ×6; neighbours 2 Ti at 1.95–2.01 Å, 1 Cu at 1.95 Å, 1 Ho at 2.52 Å
O ×6; neighbours 2 Ti at 1.95–2.01 Å, 1 Cu at 1.97 Å, 1 Ho at 2.55 Å
O ×6; neighbours 2 Ti at 1.91–2.05 Å, 1 Cu at 1.97 Å, 1 Ho at 2.53 Å
O ×6; neighbours 2 Ti at 1.87–1.95 Å, 1 Cu at 1.95 Å
O ×6; neighbours 2 Ti at 1.94–1.98 Å, 1 Cu at 1.95 Å, 1 Ho at 2.54 Å
Volume 594.9 Å³ per formula unit, formation energy -2.609 eV/atom